# Relaxed crystal structures (calculated, ±0.05 eV/atom)

Na2TeSe3
Space group P2_1/c (No. 14), 24 atoms in the conventional cell
Cell: a = 5.949 Å, b = 12.579 Å, c = 8.715 Å, β = 93.56 °
Na ×4; neighbours 6 Se at 2.93–3.40 Å
Na ×4; neighbours 6 Se at 2.97–3.06 Å
Te ×4; neighbours 3 Se at 2.49–2.51 Å
Se ×4; neighbours 1 Te at 2.50 Å, 3 Na at 2.95–3.00 Å
Se ×4; neighbours 1 Te at 2.51 Å, 4 Na at 2.99–3.05 Å
Se ×4; neighbours 1 Te at 2.49 Å, 5 Na at 2.93–3.40 Å
Volume 162.7 Å³ per formula unit, formation energy -0.750 eV/atom

ZnTiO3
Space group Pnma (No. 62), 20 atoms in the conventional cell
Cell: a = 5.191 Å, b = 7.461 Å, c = 5.074 Å
Ti ×4; neighbours 6 O at 1.93–1.98 Å
Zn ×4; neighbours 4 O at 2.02–2.15 Å
O ×4; neighbours 2 Ti at 1.98 Å, 2 Zn at 2.02–2.15 Å
O ×8; neighbours 2 Ti at 1.93–1.95 Å, 1 Zn at 2.03 Å
Volume 49.1 Å³ per formula unit, formation energy -2.643 eV/atom

Ba3Mo2N4
Space group Pnna (No. 52), 36 atoms in the conventional cell
Cell: a = 6.190 Å, b = 10.682 Å, c = 10.176 Å
Ba ×8; neighbours 6 N at 2.70–3.41 Å
Ba ×4; neighbours 6 N at 2.90–3.06 Å
Mo ×4; neighbours 4 N at 1.94–1.99 Å, 2 Mo at 2.75 Å
Mo ×4; neighbours 4 N at 2.02–2.12 Å, 2 Mo at 2.75 Å
N ×8; neighbours 2 Mo at 1.99–2.02 Å, 5 Ba at 2.75–3.41 Å
N ×8; neighbours 2 Mo at 1.94–2.12 Å, 4 Ba at 2.70–3.06 Å
Volume 168.2 Å³ per formula unit, formation energy -0.600 eV/atom

SiO2
Space group Pn-3m (No. 224), 6 atoms in the conventional cell
Cell: a = 3.758 Å
Si ×2; neighbours 4 O at 1.63 Å
O ×4; neighbours 2 Si at 1.63 Å
Volume 26.5 Å³ per formula unit, formation energy -2.846 eV/atom
Same arrangement of atoms: Ti2H